SrMg14Mn polymorphs (calculated, machine-learned potential, ±7 meV/atom)

A) Amm2, 383.0 Å³ per formula unit, energy above the lowest 0 meV/atom; a = 10.391 Å, b = 6.436 Å, c = 11.452 Å
   Sr: 2 Mn at 3.23 Å, 10 Mg at 3.27–3.33 Å
   Mg: 8 to 12 Mg at 3.09–3.37 Å, 0 to 2 Mn at 3.05–3.52 Å, 0 to 2 Sr at 3.27–3.33 Å
   Mn: 10 Mg at 3.05–3.52 Å, 2 Sr at 3.23 Å
B) P-6m2, 383.3 Å³ per formula unit, energy above the lowest 2 meV/atom; a = 6.528 Å, c = 10.387 Å
   Sr: 12 Mg at 3.26–3.35 Å
   Mg: 10 to 12 Mg at 3.09–3.41 Å, 0 to 2 Mn at 3.08–3.26 Å, 0 to 2 Sr at 3.26–3.35 Å
   Mn: 12 Mg at 3.08–3.26 Å